Relaxed crystal structures (computed, ±5 kJ/mol per atom)

### Cr2V4O13
Space group P2_1/c (No. 14), 76 atoms in the conventional cell
Cell: a = 8.268 Å, b = 9.275 Å, c = 14.536 Å, β = 102.85 °
V ×4 at 0.6055 0.7271 0.4209; neighbours 4 O at 1.66–1.78 Å
V ×4 at 0.7840 0.2930 0.3411; neighbours 4 O at 1.66–1.77 Å
V ×4 at 0.7053 0.7079 0.1555; neighbours 4 O at 1.66–1.78 Å
V ×4 at 0.0015 0.7112 0.4214; neighbours 4 O at 1.65–1.78 Å
Cr ×4 at 0.5717 0.9940 0.2448; neighbours 6 O at 1.93–1.97 Å
Cr ×4 at 0.9446 0.9973 0.2690; neighbours 6 O at 1.94–1.98 Å
O ×4 at 0.4588 0.6113 0.3702; neighbours 1 V at 1.66 Å, 1 Cr at 1.96 Å
O ×4 at 0.5955 0.8776 0.3586; neighbours 1 V at 1.66 Å, 1 Cr at 1.95 Å
O ×4 at 0.5942 0.3620 0.3222; neighbours 1 V at 1.66 Å, 1 Cr at 1.93 Å
O ×4 at 0.5958 0.6093 0.2147; neighbours 1 V at 1.66 Å, 1 Cr at 1.94 Å
O ×4 at 0.5914 0.7297 0.0375; neighbours 2 V at 1.77 Å
O ×4 at 0.8004 0.6446 0.4240; neighbours 2 V at 1.78 Å
O ×4 at 0.7656 0.1104 0.3050; neighbours 1 V at 1.77 Å, 2 Cr at 1.97 Å
O ×4 at 0.7493 0.8796 0.2092; neighbours 1 V at 1.78 Å, 2 Cr at 1.97 Å
O ×4 at 0.8738 0.3001 0.4638; neighbours 2 V at 1.76–1.77 Å
O ×4 at 0.8968 0.3809 0.2784; neighbours 1 V at 1.66 Å, 1 Cr at 1.94 Å
O ×4 at 0.9776 0.8803 0.3830; neighbours 1 V at 1.66 Å, 1 Cr at 1.95 Å
O ×4 at 0.8881 0.6295 0.1608; neighbours 1 V at 1.66 Å, 1 Cr at 1.96 Å
O ×4 at 0.9245 0.1109 0.1539; neighbours 1 V at 1.65 Å, 1 Cr at 1.95 Å
Volume 271.7 Å³ per formula unit, formation energy -4290 kJ/mol

---

### MgZnLa2SbO6
Space group P1 (No. 1), 11 atoms in the conventional cell
Cell: a = 5.734 Å, b = 5.825 Å, c = 5.945 Å, α = 67.87 °, β = 81.24 °, γ = 65.12 °
La ×1 at 0.1399 0.2451 0.3508; neighbours 6 O at 2.38–2.57 Å
La ×1 at 0.8098 0.7222 0.6886; neighbours 6 O at 2.34–2.65 Å
Mg ×1 at 0.5946 0.2629 0.9686; neighbours 4 O at 2.01–2.06 Å
Zn ×1 at 0.5364 0.6080 0.3390; neighbours 4 O at 1.98–2.03 Å
Sb ×1 at 0.1343 0.8834 0.9944; neighbours 3 O at 1.99–2.30 Å
O ×1 at 0.7562 0.3705 0.6315; neighbours 1 Zn at 1.98 Å, 1 Mg at 2.06 Å, 2 La at 2.34–2.57 Å
O ×1 at 0.5632 0.9637 0.2717; neighbours 1 Zn at 2.03 Å, 1 Mg at 2.03 Å, 2 La at 2.38–2.62 Å
O ×1 at 0.2286 0.5304 0.9520; neighbours 1 Sb at 2.00 Å, 1 Mg at 2.01 Å, 2 La at 2.45–2.65 Å
O ×1 at 0.1722 0.6252 0.3998; neighbours 1 Zn at 2.03 Å, 1 Sb at 2.30 Å, 2 La at 2.42–2.50 Å
O ×1 at 0.7471 0.4437 0.0980; neighbours 1 Zn at 1.99 Å, 1 Mg at 2.01 Å, 2 La at 2.44–2.49 Å
O ×1 at 0.3697 0.9908 0.7327; neighbours 1 Sb at 1.99 Å, 2 La at 2.38–2.41 Å
Volume 166.9 Å³ per formula unit, formation energy -2660 kJ/mol

---

### TcH2SbO2F10
Space group P2_1/c (No. 14), 64 atoms in the conventional cell
Cell: a = 8.456 Å, b = 8.923 Å, c = 11.246 Å, β = 108.14 °
Tc ×4 at 0.1521 0.5946 0.3620; neighbours 2 O at 1.65 Å, 4 F at 1.82–2.22 Å
Sb ×4 at 0.6362 0.5670 0.2205; neighbours 6 F at 1.86–1.95 Å
H ×4 at 0.1396 0.4241 0.1374; neighbours 1 F at 0.97 Å
H ×4 at 0.2245 0.3666 0.9888; neighbours 1 F at 0.95 Å
O ×4 at 0.3561 0.5798 0.4007; neighbours 1 Tc at 1.65 Å
O ×4 at 0.1250 0.7243 0.4581; neighbours 1 Tc at 1.65 Å
F ×4 at 0.1090 0.7016 0.2178; neighbours 1 Tc at 1.82 Å
F ×4 at 0.1060 0.4256 0.4364; neighbours 1 Tc at 1.83 Å
F ×4 at 0.1211 0.4165 0.2183; neighbours 1 H at 0.97 Å, 1 Tc at 2.22 Å
F ×4 at 0.1348 0.4143 0.0071; neighbours 1 H at 0.95 Å
F ×4 at 0.6435 0.4371 0.3518; neighbours 1 Sb at 1.86 Å
F ×4 at 0.6384 0.7319 0.3225; neighbours 1 Sb at 1.86 Å
F ×4 at 0.4051 0.5682 0.1595; neighbours 1 Sb at 1.86 Å
F ×4 at 0.6562 0.6948 0.0915; neighbours 1 Sb at 1.89 Å
F ×4 at 0.6558 0.4058 0.1207; neighbours 1 Sb at 1.86 Å
F ×4 at 0.8792 0.5734 0.2825; neighbours 1 Sb at 1.95 Å, 1 Tc at 2.21 Å
Volume 201.6 Å³ per formula unit, formation energy -3023 kJ/mol

---

### Cr2P
Space group Imm2 (No. 44), 36 atoms in the conventional cell
Cell: a = 6.597 Å, b = 10.347 Å, c = 6.295 Å
Cr ×4 at 0.2928 0.5000 0.2425; neighbours 4 P at 2.25–2.31 Å, 9 Cr at 2.64–2.91 Å
Cr ×8 at 0.7120 0.8752 0.1283; neighbours 4 P at 2.29–2.41 Å, 9 Cr at 2.58–2.80 Å
Cr ×4 at 0.5000 0.7906 0.7696; neighbours 5 P at 2.38–2.49 Å, 11 Cr at 2.71–3.33 Å
Cr ×4 at 0.0000 0.7899 0.8428; neighbours 5 P at 2.39–2.69 Å, 10 Cr at 2.59–3.33 Å
Cr ×2 at 0.0000 0.5000 0.9380; neighbours 4 P at 2.49 Å, 12 Cr at 2.72–3.32 Å
Cr ×2 at 0.0000 0.0000 0.3831; neighbours 5 P at 2.24–2.42 Å, 10 Cr at 2.64–3.32 Å
P ×8 at 0.2326 0.8338 0.4998; neighbours 9 Cr at 2.31–2.69 Å
P ×2 at 0.5000 0.0000 0.9270; neighbours 8 Cr at 2.25–2.38 Å
P ×2 at 0.0000 0.0000 0.0279; neighbours 9 Cr at 2.24–2.47 Å
Volume 35.8 Å³ per formula unit, formation energy -117 kJ/mol

---

### Sr2V3HO9
Space group P2_1/m (No. 11), 30 atoms in the conventional cell
Cell: a = 7.581 Å, b = 6.089 Å, c = 8.755 Å, β = 112.22 °
Sr ×2 at 0.6749 0.7500 0.0932; neighbours 11 O at 2.52–3.12 Å
Sr ×2 at 0.2615 0.7500 0.2523; neighbours 8 O at 2.53–2.91 Å
V ×2 at 0.0000 0.0000 0.5000; neighbours 6 O at 1.97–2.04 Å
V ×2 at 0.9594 0.2500 0.1592; neighbours 4 O at 1.67–1.76 Å
V ×2 at 0.4447 0.7500 0.6778; neighbours 4 O at 1.68–1.79 Å
H ×2 at 0.7137 0.7500 0.4610; neighbours 1 O at 0.99 Å
O ×4 at 0.0133 0.0090 0.2794; neighbours 2 V at 1.76–1.97 Å, 2 Sr at 2.53–2.93 Å
O ×4 at 0.5133 0.9740 0.8016; neighbours 1 V at 1.70 Å, 3 Sr at 2.56–2.74 Å
O ×2 at 0.1937 0.7500 0.5581; neighbours 3 V at 1.79–2.04 Å, 1 Sr at 2.91 Å
O ×2 at 0.7266 0.2500 0.0442; neighbours 1 V at 1.67 Å, 4 Sr at 2.63–3.12 Å
O ×2 at 0.8174 0.7500 0.4189; neighbours 1 H at 0.99 Å, 2 V at 2.00 Å, 1 Sr at 2.64 Å
O ×2 at 0.0731 0.2500 0.0290; neighbours 1 V at 1.67 Å, 2 Sr at 2.52–2.79 Å
O ×2 at 0.5473 0.7500 0.5385; neighbours 1 V at 1.68 Å, 1 Sr at 2.62 Å
Volume 187.1 Å³ per formula unit, formation energy -3962 kJ/mol

---

### HgTe
Space group Cmcm (No. 63), 8 atoms in the conventional cell
Cell: a = 5.856 Å, b = 6.597 Å, c = 5.629 Å
Hg ×4 at 0.0000 0.1527 0.2500; neighbours 5 Te at 2.95–2.97 Å
Te ×4 at 0.0000 0.7021 0.2500; neighbours 5 Hg at 2.95–2.97 Å
Volume 54.4 Å³ per formula unit, formation energy -15 kJ/mol